Relaxed crystal structures (calculated, from a machine-learned potential, ±0.03 eV per atom)

### RbLiAgO2
Space group Pmmm (No. 47), 5 atoms in the conventional cell
Cell: a = 3.430 Å, b = 3.486 Å, c = 6.187 Å
Rb ×1 at 0.5000 0.0000 0.5000; neighbours 8 O at 3.05 Å
Li ×1 at 0.5000 0.5000 0.0000; neighbours 4 O at 2.14 Å
Ag ×1 at 0.0000 0.0000 0.0000; neighbours 4 O at 2.16 Å
O ×2 at 0.0000 0.5000 0.2059; neighbours 2 Li at 2.14 Å, 2 Ag at 2.16 Å, 4 Rb at 3.05 Å
Volume 74.0 Å³ per formula unit, formation energy -4.61 eV per formula unit

---

### RbLiAgO2
Space group Pmm2 (No. 25), 5 atoms in the conventional cell
Cell: a = 3.270 Å, b = 5.831 Å, c = 5.733 Å
Rb ×1 at 0.0000 0.0000 0.6643; neighbours 4 O at 2.80 Å
Li ×1 at 0.5000 0.0000 0.0991; neighbours 2 O at 1.74 Å
Ag ×1 at 0.0000 0.5000 0.9725; neighbours 4 O at 2.14 Å
O ×2 at 0.5000 0.7371 0.9571; neighbours 1 Li at 1.74 Å, 2 Ag at 2.14 Å, 2 Rb at 2.80 Å
Volume 109.3 Å³ per formula unit, formation energy -3.85 eV per formula unit

---

### LiAg8Si2O8
Space group P2 (No. 3), 19 atoms in the conventional cell
Cell: a = 7.220 Å, b = 4.831 Å, c = 7.844 Å, β = 91.56 °
Li ×1 at 0.5000 0.7737 0.0000; neighbours 4 O at 1.89–1.92 Å
Si ×1 at 0.0000 0.7384 0.5000; neighbours 4 O at 1.63–1.65 Å
Si ×1 at 0.5000 0.2702 0.0000; neighbours 4 O at 1.62–1.65 Å
Ag ×2 at 0.8721 0.2364 0.2129; neighbours 3 O at 2.16–2.42 Å
Ag ×2 at 0.4029 0.8048 0.6512; neighbours 2 O at 2.18–2.24 Å
Ag ×2 at 0.1613 0.6820 0.1367; neighbours 3 O at 2.13–2.75 Å
Ag ×2 at 0.3273 0.2429 0.3961; neighbours 3 O at 2.20–2.55 Å
O ×2 at 0.3275 0.4797 0.9492; neighbours 1 Si at 1.65 Å, 1 Li at 1.92 Å, 2 Ag at 2.16–2.23 Å
O ×2 at 0.0500 0.9297 0.3336; neighbours 1 Si at 1.65 Å, 3 Ag at 2.13–2.55 Å
O ×2 at 0.5546 0.0626 0.8464; neighbours 1 Si at 1.62 Å, 1 Li at 1.89 Å, 3 Ag at 2.24–2.75 Å
O ×2 at 0.1787 0.5459 0.5503; neighbours 1 Si at 1.63 Å, 3 Ag at 2.18–2.42 Å
Volume 273.5 Å³ per formula unit, formation energy -22.13 eV per formula unit

---

### LiAg8Si2O8
Space group P1 (No. 1), 19 atoms in the conventional cell
Cell: a = 4.527 Å, b = 6.535 Å, c = 8.856 Å, α = 97.22 °, β = 92.03 °, γ = 92.54 °
Li ×1 at 0.7378 0.9840 0.5281; neighbours 4 O at 1.92–2.15 Å
Si ×1 at 0.7503 0.1923 0.2916; neighbours 4 O at 1.63–1.65 Å
Si ×1 at 0.2419 0.8273 0.7171; neighbours 4 O at 1.63 Å
Ag ×1 at 0.1936 0.3024 0.7499; neighbours 2 O at 2.26–2.29 Å
Ag ×1 at 0.7673 0.5885 0.9191; neighbours 2 O at 2.26–2.30 Å, 1 Ag at 2.72 Å
Ag ×1 at 0.7963 0.6880 0.2269; neighbours 2 O at 2.23–2.30 Å, 1 Ag at 2.72 Å
Ag ×1 at 0.7180 0.4539 0.5918; neighbours 3 O at 2.10–2.56 Å
Ag ×1 at 0.7128 0.1376 0.9192; neighbours 3 O at 2.18–2.41 Å
Ag ×1 at 0.2506 0.5724 0.4132; neighbours 3 O at 2.13–2.67 Å
Ag ×1 at 0.2527 0.4243 0.0680; neighbours 2 O at 2.28 Å
Ag ×1 at 0.2863 0.8904 0.0926; neighbours 3 O at 2.16–2.45 Å
O ×1 at 0.4233 0.6184 0.7332; neighbours 1 Si at 1.64 Å, 3 Ag at 2.10–2.29 Å
O ×1 at 0.9377 0.2291 0.4545; neighbours 1 Si at 1.63 Å, 1 Li at 2.00 Å, 2 Ag at 2.10–2.67 Å
O ×1 at 0.0586 0.8700 0.8728; neighbours 1 Si at 1.63 Å, 3 Ag at 2.16–2.41 Å
O ×1 at 0.5459 0.3923 0.2773; neighbours 1 Si at 1.65 Å, 3 Ag at 2.13–2.30 Å
O ×1 at 0.9475 0.1706 0.1402; neighbours 1 Si at 1.63 Å, 3 Ag at 2.18–2.45 Å
O ×1 at 0.4720 0.0245 0.7034; neighbours 1 Si at 1.64 Å, 1 Li at 2.00 Å, 2 Ag at 2.19–2.26 Å
O ×1 at 0.0225 0.7854 0.5653; neighbours 1 Si at 1.63 Å, 1 Li at 1.92 Å, 2 Ag at 2.14–2.56 Å
O ×1 at 0.5597 0.9736 0.2983; neighbours 1 Si at 1.64 Å, 1 Li at 2.15 Å, 2 Ag at 2.16–2.23 Å
Volume 259.5 Å³ per formula unit, formation energy -22.34 eV per formula unit

---

### LiAgZn2WO6
Space group R3 (No. 146), 33 atoms in the conventional cell
Cell: a = 5.283 Å, c = 15.164 Å
Li ×3 at 0.3333 0.6667 0.2955; neighbours 6 O at 2.09–2.16 Å
Zn ×3 at 0.0000 0.0000 0.2320; neighbours 3 O at 1.90 Å
Zn ×3 at 0.6667 0.3333 0.1393; neighbours 6 O at 2.10 Å
Ag ×3 at 0.3333 0.6667 0.1242; neighbours 6 O at 2.35–2.54 Å
W ×3 at 0.0000 0.0000 0.9949; neighbours 6 O at 1.82–2.06 Å
O ×9 at 0.3262 0.2671 0.0538; neighbours 1 W at 1.82 Å, 1 Zn at 2.10 Å, 1 Li at 2.16 Å, 1 Ag at 2.35 Å
O ×9 at 0.3801 0.0457 0.2364; neighbours 2 Zn at 1.90–2.11 Å, 1 W at 2.06 Å, 1 Li at 2.09 Å, 1 Ag at 2.54 Å
Volume 122.2 Å³ per formula unit, formation energy -19.49 eV per formula unit

---

### LiAgZn2WO6
Space group P1 (No. 1), 11 atoms in the conventional cell
Cell: a = 5.344 Å, b = 5.375 Å, c = 5.672 Å, α = 63.80 °, β = 70.96 °, γ = 61.53 °
Li ×1 at 0.2665 0.4079 0.8792; neighbours 4 O at 1.98–2.07 Å
Zn ×1 at 0.2308 0.2154 0.4002; neighbours 4 O at 1.90–2.03 Å
Zn ×1 at 0.6649 0.7796 0.7249; neighbours 4 O at 1.91–2.12 Å
Ag ×1 at 0.6017 0.5005 0.3876; neighbours 4 O at 2.23–2.39 Å
W ×1 at 0.9540 0.0026 0.0342; neighbours 6 O at 1.86–2.05 Å
O ×1 at 0.6823 0.3775 0.8228; neighbours 1 Zn at 1.94 Å, 1 W at 1.95 Å, 1 Li at 2.07 Å, 1 Ag at 2.39 Å
O ×1 at 0.2135 0.6336 0.2203; neighbours 1 W at 1.86 Å, 1 Zn at 1.99 Å, 1 Ag at 2.23 Å
O ×1 at 0.2824 0.1020 0.7578; neighbours 2 Zn at 1.92–1.97 Å, 1 Li at 2.00 Å, 1 W at 2.05 Å
O ×1 at 0.9534 0.8146 0.8222; neighbours 1 W at 1.88 Å, 1 Zn at 1.91 Å, 1 Li at 1.98 Å
O ×1 at 0.0232 0.2127 0.1868; neighbours 1 Zn at 1.90 Å, 1 W at 1.91 Å, 1 Li at 2.01 Å, 1 Ag at 2.31 Å
O ×1 at 0.6479 0.9481 0.3126; neighbours 1 W at 1.90 Å, 2 Zn at 2.03–2.12 Å, 1 Ag at 2.37 Å
Volume 127.1 Å³ per formula unit, formation energy -19.28 eV per formula unit